Relaxed crystal structures (computed, ±0.05 eV per atom)

### LiLaP4O12
Space group C2/c (No. 15), 72 atoms in the conventional cell
Cell: a = 16.510 Å, b = 7.061 Å, c = 9.855 Å, β = 126.45 °
Li ×4 at 0.0000 0.8014 0.2500; neighbours 4 O at 1.93–1.96 Å
La ×4 at 0.0000 0.3029 0.2500; neighbours 8 O at 2.42–2.61 Å
P ×8 at 0.8609 0.0613 0.8336; neighbours 4 O at 1.48–1.59 Å
P ×8 at 0.6504 0.1642 0.5965; neighbours 4 O at 1.48–1.60 Å
O ×8 at 0.8846 0.2247 0.9459; neighbours 1 P at 1.48 Å, 1 La at 2.48 Å
O ×8 at 0.7571 0.0921 0.6528; neighbours 2 P at 1.58 Å
O ×8 at 0.0654 0.9926 0.2011; neighbours 1 P at 1.50 Å, 1 Li at 1.96 Å, 1 La at 2.61 Å
O ×8 at 0.8377 0.8879 0.9078; neighbours 2 P at 1.59 Å
O ×8 at 0.0758 0.6066 0.4173; neighbours 1 P at 1.49 Å, 1 Li at 1.93 Å, 1 La at 2.54 Å
O ×8 at 0.1323 0.3839 0.2226; neighbours 1 P at 1.48 Å, 1 La at 2.42 Å
Volume 231.0 Å³ per formula unit, formation energy -50.39 eV per formula unit

### CaTaTc
Space group F-43m (No. 216), 12 atoms in the conventional cell
Cell: a = 6.410 Å
Ca ×4 at 0.5000 0.5000 0.5000; neighbours 4 Ta at 2.78 Å, 6 Tc at 3.21 Å
Ta ×4 at 0.7500 0.2500 0.2500; neighbours 4 Ca at 2.78 Å, 4 Tc at 2.78 Å
Tc ×4 at 0.0000 0.0000 0.0000; neighbours 4 Ta at 2.78 Å, 6 Ca at 3.21 Å
Volume 65.9 Å³ per formula unit, formation energy 3.79 eV per formula unit

### Ta3O7F
Space group C2/m (No. 12), 22 atoms in the conventional cell
Cell: a = 10.309 Å, b = 6.599 Å, c = 3.920 Å, β = 90.33 °
Ta ×2 at 0.5000 0.5000 0.0000; neighbours 4 O at 1.92 Å, 2 F at 1.96 Å
Ta ×4 at 0.6842 0.0000 0.0302; neighbours 7 O at 1.85–2.19 Å
O ×8 at 0.3580 0.6892 0.0008; neighbours 3 Ta at 1.92–2.19 Å
O ×2 at 0.5000 0.0000 0.0000; neighbours 2 Ta at 1.90 Å
O ×4 at 0.6995 0.0000 0.5000; neighbours 2 Ta at 1.85–2.09 Å
F ×2 at 0.5000 0.5000 0.5000; neighbours 2 Ta at 1.96 Å
Volume 133.3 Å³ per formula unit, formation energy -33.74 eV per formula unit

### Li4Co2MnO7
Space group P-1 (No. 2), 28 atoms in the conventional cell
Cell: a = 4.862 Å, b = 5.701 Å, c = 8.533 Å, α = 91.13 °, β = 95.42 °, γ = 106.76 °
Li ×2 at 0.2825 0.0683 0.5796; neighbours 6 O at 1.93–2.15 Å
Li ×2 at 0.8661 0.1995 0.7403; neighbours 6 O at 1.94–2.28 Å
Li ×2 at 0.4239 0.3458 0.8755; neighbours 6 O at 1.93–2.29 Å
Li ×1 at 0.0000 0.5000 0.0000; neighbours 6 O at 2.11 Å
Li ×1 at 0.0000 0.0000 0.0000; neighbours 6 O at 2.02 Å
Mn ×2 at 0.7132 0.4266 0.4241; neighbours 6 O at 1.88–1.93 Å
Co ×2 at 0.8563 0.7140 0.7172; neighbours 6 O at 1.86–1.99 Å
Co ×2 at 0.4286 0.8580 0.8601; neighbours 6 O at 1.88–1.98 Å
O ×2 at 0.5679 0.4082 0.6282; neighbours 2 Mn at 1.90–1.93 Å, 1 Co at 1.98 Å, 3 Li at 2.04–2.29 Å
O ×2 at 0.1425 0.5508 0.7740; neighbours 1 Mn at 1.88 Å, 2 Co at 1.92–1.97 Å, 3 Li at 2.06–2.17 Å
O ×2 at 0.0008 0.2742 0.4944; neighbours 2 Mn at 1.91–1.93 Å, 1 Co at 1.99 Å, 3 Li at 2.08–2.27 Å
O ×2 at 0.4351 0.1319 0.3514; neighbours 1 Mn at 1.88 Å, 2 Co at 1.92–1.98 Å, 3 Li at 2.08–2.15 Å
O ×2 at 0.7044 0.6835 0.9102; neighbours 2 Co at 1.86–1.91 Å, 4 Li at 1.98–2.11 Å
O ×2 at 0.3114 0.8392 0.0642; neighbours 2 Co at 1.88 Å, 4 Li at 1.93–2.11 Å
O ×2 at 0.8612 0.9925 0.2173; neighbours 2 Co at 1.87–1.92 Å, 4 Li at 1.93–2.11 Å
Volume 112.6 Å³ per formula unit, formation energy -26.51 eV per formula unit

### Nd3Ag4Ge4
Space group Immm (No. 71), 22 atoms in the conventional cell
Cell: a = 4.389 Å, b = 7.087 Å, c = 14.578 Å
Nd ×4 at 0.5000 0.0000 0.3717; neighbours 6 Ag at 3.14–3.27 Å, 8 Ge at 3.15–3.77 Å, 5 Nd at 3.74–4.39 Å
Nd ×2 at 0.5000 0.5000 0.5000; neighbours 6 Ge at 3.15 Å, 8 Ag at 3.57 Å, 6 Nd at 4.01–4.39 Å
Ag ×8 at 0.0000 0.3055 0.3319; neighbours 4 Ge at 2.60–2.74 Å, 3 Ag at 2.76–3.34 Å, 5 Nd at 3.14–3.57 Å
Ge ×4 at 0.0000 0.0000 0.2168; neighbours 6 Ag at 2.69–2.74 Å, 5 Nd at 3.15–3.77 Å
Ge ×4 at 0.5000 0.6812 0.0000; neighbours 1 Ge at 2.57 Å, 2 Ag at 2.60 Å, 6 Nd at 3.15 Å
Volume 226.7 Å³ per formula unit, formation energy -6.79 eV per formula unit

### Mg7Pr4Ge6
Space group C2/m (No. 12), 34 atoms in the conventional cell
Cell: a = 16.567 Å, b = 4.402 Å, c = 12.465 Å, β = 122.20 °
Pr ×4 at 0.7668 0.5000 0.8871; neighbours 6 Ge at 3.09–3.85 Å, 7 Mg at 3.31–3.47 Å, 5 Pr at 3.84–4.40 Å
Pr ×4 at 0.8707 0.5000 0.6613; neighbours 6 Ge at 3.08–3.35 Å, 8 Mg at 3.50–3.69 Å, 5 Pr at 4.01–4.46 Å
Mg ×4 at 0.0394 0.0000 0.6381; neighbours 4 Ge at 2.67–2.86 Å, 4 Mg at 2.96–3.25 Å, 3 Pr at 3.37–3.69 Å
Mg ×4 at 0.0621 0.0000 0.8954; neighbours 4 Ge at 2.72–2.80 Å, 3 Mg at 3.01–3.02 Å, 5 Pr at 3.45–3.68 Å
Mg ×4 at 0.6896 0.0000 0.6541; neighbours 4 Ge at 2.60–2.90 Å, 2 Mg at 3.25 Å, 5 Pr at 3.31–3.68 Å
Mg ×2 at 0.0000 0.5000 0.0000; neighbours 4 Ge at 2.89 Å, 4 Mg at 3.01 Å, 4 Pr at 3.33–3.57 Å
Ge ×4 at 0.1201 0.0000 0.1514; neighbours 5 Mg at 2.75–2.89 Å, 4 Pr at 3.09–3.15 Å
Ge ×4 at 0.6494 0.5000 0.5244; neighbours 4 Mg at 2.60–2.84 Å, 4 Pr at 3.08–3.85 Å
Ge ×4 at 0.1092 0.5000 0.8119; neighbours 5 Mg at 2.72–2.90 Å, 4 Pr at 3.15–3.35 Å
Volume 384.6 Å³ per formula unit, formation energy -10.96 eV per formula unit

### K3Li5Al6Si10O30F6
Space group P1 (No. 1), 60 atoms in the conventional cell
Cell: a = 5.161 Å, b = 5.376 Å, c = 28.178 Å, α = 89.25 °, β = 84.80 °, γ = 64.37 °
K ×1 at 0.6569 0.2323 0.6692; neighbours 11 O at 2.57–3.55 Å, 1 F at 3.05 Å
K ×1 at 0.4999 0.4998 0.0001; neighbours 8 O at 2.44–3.23 Å
K ×1 at 0.3436 0.7676 0.3306; neighbours 10 O at 2.57–3.37 Å, 1 F at 3.03 Å
Li ×1 at 0.4986 0.5111 0.4965; neighbours 4 O at 2.07–2.33 Å, 1 F at 2.23 Å
Li ×1 at 0.2109 0.0218 0.7587; neighbours 1 F at 1.94 Å, 3 O at 1.98–2.04 Å
Li ×1 at 0.0380 0.7434 0.8195; neighbours 1 F at 1.81 Å, 3 O at 1.91–2.04 Å
Li ×1 at 0.9618 0.2569 0.1806; neighbours 1 F at 1.81 Å, 3 O at 1.91–2.04 Å
Li ×1 at 0.7885 0.9785 0.2413; neighbours 1 F at 1.94 Å, 3 O at 1.98–2.04 Å
Al ×1 at 0.4815 0.8276 0.8748; neighbours 4 O at 1.73–1.78 Å
Al ×1 at 0.8479 0.8002 0.5002; neighbours 2 F at 1.87–2.00 Å, 4 O at 1.89–2.14 Å
Al ×1 at 0.3829 0.6388 0.2048; neighbours 2 F at 1.68 Å, 2 O at 1.71–1.76 Å
Al ×1 at 0.1563 0.1997 0.5006; neighbours 2 F at 1.87–2.07 Å, 4 O at 1.88–2.11 Å
Al ×1 at 0.6169 0.3613 0.7952; neighbours 2 F at 1.68 Å, 2 O at 1.72–1.76 Å
Al ×1 at 0.5183 0.1722 0.1254; neighbours 4 O at 1.73–1.78 Å
Si ×1 at 0.9586 0.6273 0.0979; neighbours 4 O at 1.59–1.71 Å, 1 Si at 2.32 Å
Si ×1 at 0.1152 0.3824 0.2810; neighbours 4 O at 1.58–1.65 Å
Si ×1 at 0.9196 0.4809 0.3938; neighbours 5 O at 1.65–1.91 Å
Si ×1 at 0.4356 0.8627 0.5885; neighbours 4 O at 1.60–1.64 Å
Si ×1 at 0.0753 0.0519 0.9603; neighbours 3 O at 1.60–1.68 Å, 2 Si at 2.32–2.44 Å
Si ×1 at 0.8849 0.6179 0.7191; neighbours 4 O at 1.58–1.65 Å
Si ×1 at 0.9244 0.9478 0.0398; neighbours 3 O at 1.60–1.68 Å, 2 Si at 2.32–2.44 Å
Si ×1 at 0.5633 0.1374 0.4115; neighbours 4 O at 1.60–1.63 Å
Si ×1 at 0.0796 0.5189 0.6063; neighbours 5 O at 1.65–1.90 Å
Si ×1 at 0.0411 0.3725 0.9023; neighbours 4 O at 1.59–1.71 Å, 1 Si at 2.32 Å
O ×1 at 0.3271 0.7904 0.9321; neighbours 1 Si at 1.60 Å, 1 Al at 1.78 Å, 1 K at 2.44 Å
O ×1 at 0.9076 0.4887 0.4618; neighbours 2 Al at 1.90–1.93 Å, 1 Si at 1.91 Å, 1 Li at 2.20 Å
O ×1 at 0.2088 0.1728 0.6036; neighbours 2 Si at 1.60–1.68 Å, 2 K at 3.15–3.21 Å
O ×1 at 0.3151 0.1848 0.8669; neighbours 1 Si at 1.60 Å, 1 Al at 1.75 Å
O ×1 at 0.4294 0.6727 0.8252; neighbours 2 Al at 1.72–1.73 Å, 1 Li at 1.91 Å
O ×1 at 0.1601 0.3207 0.9578; neighbours 2 Si at 1.68–1.71 Å, 2 K at 2.70–3.23 Å
O ×1 at 0.1494 0.6331 0.2540; neighbours 1 Si at 1.61 Å, 1 Al at 1.76 Å, 1 Li at 2.04 Å, 1 K at 2.69 Å
O ×1 at 0.2523 0.2258 0.3926; neighbours 2 Si at 1.60–1.67 Å, 1 K at 2.88 Å
O ×1 at 0.9461 0.5007 0.3330; neighbours 2 Si at 1.62–1.71 Å, 2 K at 2.81–2.96 Å
O ×1 at 0.4825 0.8584 0.5303; neighbours 1 Si at 1.64 Å, 2 Al at 1.89–2.11 Å, 1 Li at 2.07 Å
O ×1 at 0.3287 0.6335 0.6045; neighbours 2 Si at 1.60–1.65 Å, 1 K at 2.85 Å
O ×1 at 0.5554 0.8541 0.7120; neighbours 1 Si at 1.65 Å, 1 Li at 1.98 Å, 2 K at 2.57–3.37 Å
O ×1 at 0.8346 0.2100 0.9220; neighbours 2 Si at 1.66–1.70 Å, 1 K at 2.71 Å
O ×1 at 0.1425 0.3351 0.1195; neighbours 1 Si at 1.59 Å, 1 Al at 1.77 Å, 1 Li at 2.01 Å
O ×1 at 0.9997 0.2067 0.2520; neighbours 1 Si at 1.58 Å, 2 Li at 2.00–2.04 Å, 1 K at 3.25 Å
O ×1 at 0.6704 0.3665 0.3954; neighbours 2 Si at 1.60–1.65 Å, 1 K at 2.85 Å
O ×1 at 0.7462 0.7739 0.6075; neighbours 2 Si at 1.60–1.67 Å, 2 K at 2.88–3.55 Å
O ×1 at 0.0000 0.7932 0.7482; neighbours 1 Si at 1.58 Å, 2 Li at 2.00–2.04 Å, 1 K at 3.26 Å
O ×1 at 0.8572 0.6648 0.8807; neighbours 1 Si at 1.59 Å, 1 Al at 1.77 Å, 1 Li at 2.01 Å
O ×1 at 0.1651 0.7897 0.0782; neighbours 2 Si at 1.66–1.70 Å, 1 K at 2.71 Å
O ×1 at 0.6848 0.8150 0.1333; neighbours 1 Si at 1.60 Å, 1 Al at 1.75 Å
O ×1 at 0.7893 0.8268 0.3968; neighbours 2 Si at 1.60–1.68 Å, 2 K at 3.17–3.21 Å
O ×1 at 0.4446 0.1467 0.2881; neighbours 1 Si at 1.65 Å, 1 Li at 1.98 Å, 2 K at 2.57–3.37 Å
O ×1 at 0.5169 0.1465 0.4697; neighbours 1 Si at 1.63 Å, 2 Al at 1.89–2.14 Å, 1 Li at 2.07 Å
O ×1 at 0.0540 0.5003 0.6671; neighbours 2 Si at 1.62–1.71 Å, 2 K at 2.81–2.97 Å
O ×1 at 0.6726 0.2093 0.0681; neighbours 1 Si at 1.60 Å, 1 Al at 1.78 Å, 1 K at 2.44 Å
O ×1 at 0.8499 0.3671 0.7460; neighbours 1 Si at 1.61 Å, 1 Al at 1.76 Å, 1 Li at 2.04 Å, 1 K at 2.69 Å
O ×1 at 0.8393 0.6791 0.0424; neighbours 2 Si at 1.68–1.71 Å, 2 K at 2.70–3.23 Å
O ×1 at 0.5705 0.3273 0.1749; neighbours 2 Al at 1.71–1.73 Å, 1 Li at 1.91 Å
O ×1 at 0.0894 0.5104 0.5387; neighbours 2 Al at 1.88–1.92 Å, 1 Si at 1.90 Å, 1 Li at 2.33 Å
F ×1 at 0.1389 0.8686 0.4668; neighbours 2 Al at 1.87–2.07 Å, 1 Li at 2.23 Å
F ×1 at 0.3844 0.2675 0.7709; neighbours 1 Al at 1.69 Å, 1 Li at 1.94 Å, 1 K at 3.05 Å
F ×1 at 0.8726 0.1160 0.5327; neighbours 2 Al at 1.87–2.00 Å
F ×1 at 0.1389 0.8839 0.1736; neighbours 1 Al at 1.68 Å, 1 Li at 1.81 Å
F ×1 at 0.8610 0.1166 0.8265; neighbours 1 Al at 1.68 Å, 1 Li at 1.81 Å
F ×1 at 0.6150 0.7324 0.2293; neighbours 1 Al at 1.69 Å, 1 Li at 1.94 Å, 1 K at 3.03 Å
Volume 701.7 Å³ per formula unit, formation energy -174.24 eV per formula unit

### LiInGeO4
Space group Pnma (No. 62), 28 atoms in the conventional cell
Cell: a = 10.684 Å, b = 6.047 Å, c = 4.969 Å
Li ×4 at 0.0000 0.5000 0.0000; neighbours 6 O at 2.10–2.25 Å
In ×4 at 0.7284 0.2500 0.0083; neighbours 6 O at 2.10–2.23 Å
Ge ×4 at 0.9133 0.2500 0.5601; neighbours 4 O at 1.72–1.78 Å
O ×8 at 0.3334 0.0315 0.7727; neighbours 1 Ge at 1.78 Å, 2 In at 2.12–2.23 Å, 1 Li at 2.25 Å
O ×4 at 0.0938 0.7500 0.7857; neighbours 1 Ge at 1.72 Å, 2 Li at 2.10 Å, 1 In at 2.16 Å
O ×4 at 0.5600 0.2500 0.7891; neighbours 1 Ge at 1.74 Å, 1 In at 2.10 Å, 2 Li at 2.18 Å
Volume 80.2 Å³ per formula unit, formation energy -14.70 eV per formula unit